# Crystal structures (computed, ±0.05 eV per atom)

Lu2IrZn
Space group Fm-3m (No. 225), 16 atoms in the conventional cell
Cell: a = 6.768 Å
Lu ×8 at 0.7500 0.7500 0.7500
Zn ×4 at 0.0000 0.0000 0.5000
Ir ×4 at 0.0000 0.0000 0.0000
Volume 77.5 Å³ per formula unit, formation energy -2.62 eV per formula unit

LiMg6Ti
Space group P-6m2 (No. 187), 8 atoms in the conventional cell
Cell: a = 6.277 Å, c = 4.985 Å
Li ×1 at 0.6667 0.3333 0.0000
Mg ×3 at 0.5000 0.5000 0.5000
Mg ×3 at 0.1616 0.8384 0.0000
Ti ×1 at 0.0000 0.0000 0.5000
Volume 170.1 Å³ per formula unit, formation energy 0.51 eV per formula unit